# Crystal structure (computed, from a machine-learned potential, ±0.03 eV per atom)

Li2VF6
Space group P1 (No. 1), 54 atoms in the conventional cell
Cell: a = 8.382 Å, b = 8.384 Å, c = 9.921 Å, α = 81.92 °, β = 82.47 °, γ = 60.85 °
Li ×1 at 0.6719 0.9426 0.9144; neighbours 4 F at 1.82–1.99 Å
Li ×1 at 0.4686 0.8727 0.4648; neighbours 6 F at 1.87–2.15 Å
Li ×1 at 0.8472 0.4655 0.9550; neighbours 6 F at 1.92–2.15 Å
Li ×1 at 0.3767 0.6465 0.9964; neighbours 6 F at 1.89–2.18 Å
Li ×1 at 0.3411 0.6371 0.4957; neighbours 6 F at 1.91–2.18 Å
Li ×1 at 0.9962 0.2909 0.2212; neighbours 5 F at 1.83–2.17 Å
Li ×1 at 0.7943 0.2095 0.7448; neighbours 6 F at 1.87–2.30 Å
Li ×1 at 0.1226 0.5393 0.0353; neighbours 6 F at 1.88–2.31 Å
Li ×1 at 0.5357 0.1427 0.5501; neighbours 6 F at 1.91–2.28 Å
Li ×1 at 0.0499 0.3511 0.5652; neighbours 4 F at 1.83–1.91 Å
Li ×1 at 0.7328 0.9931 0.2915; neighbours 4 F at 1.83–2.02 Å
Li ×1 at 0.3484 0.0530 0.0649; neighbours 4 F at 1.82–1.89 Å
V ×1 at 0.0013 0.9890 0.5048; neighbours 6 F at 1.75–1.93 Å
V ×1 at 0.6564 0.6675 0.7095; neighbours 6 F at 1.77–1.89 Å
V ×1 at 0.0108 0.0002 0.9966; neighbours 6 F at 1.74–1.91 Å
V ×1 at 0.6606 0.6620 0.2162; neighbours 6 F at 1.74–1.92 Å
V ×1 at 0.3268 0.3504 0.7884; neighbours 6 F at 1.74–1.88 Å
V ×1 at 0.3368 0.3367 0.2875; neighbours 6 F at 1.76–1.94 Å
F ×1 at 0.9211 0.9367 0.6684; neighbours 1 V at 1.75 Å, 1 Li at 2.20 Å
F ×1 at 0.9197 0.9419 0.1574; neighbours 1 V at 1.79 Å, 1 Li at 1.84 Å
F ×1 at 0.5765 0.8994 0.6199; neighbours 1 V at 1.85 Å, 2 Li at 1.93–1.97 Å
F ×1 at 0.5922 0.8796 0.1031; neighbours 1 V at 1.87 Å, 2 Li at 1.89–1.99 Å
F ×1 at 0.7492 0.7221 0.8497; neighbours 2 Li at 1.82–2.06 Å, 1 V at 1.89 Å
F ×1 at 0.7170 0.7761 0.3347; neighbours 1 V at 1.85 Å, 2 Li at 1.87–2.15 Å
F ×1 at 0.2388 0.9052 0.5477; neighbours 1 V at 1.85 Å, 2 Li at 1.90–2.09 Å
F ×1 at 0.8755 0.5832 0.6185; neighbours 1 V at 1.78 Å, 1 Li at 1.88 Å
F ×1 at 0.4504 0.7316 0.8141; neighbours 1 V at 1.77 Å, 1 Li at 1.98 Å
F ×1 at 0.2441 0.9095 0.0558; neighbours 2 Li at 1.82–2.06 Å, 1 V at 1.86 Å
F ×1 at 0.8960 0.5642 0.1170; neighbours 3 Li at 1.89–2.17 Å, 1 V at 1.92 Å
F ×1 at 0.4385 0.7495 0.3126; neighbours 1 V at 1.82 Å, 2 Li at 2.05–2.18 Å
F ×1 at 0.5626 0.6168 0.5719; neighbours 1 V at 1.85 Å, 2 Li at 2.02–2.07 Å
F ×1 at 0.0922 0.7658 0.9500; neighbours 1 V at 1.85 Å, 2 Li at 1.88–2.18 Å
F ×1 at 0.7476 0.4312 0.8044; neighbours 2 Li at 1.87–1.92 Å, 1 V at 1.89 Å
F ×1 at 0.5937 0.5798 0.0804; neighbours 1 V at 1.86 Å, 2 Li at 1.89–2.15 Å
F ×1 at 0.0855 0.7658 0.4455; neighbours 1 V at 1.81 Å, 1 Li at 1.97 Å
F ×1 at 0.7519 0.4493 0.3105; neighbours 1 V at 1.74 Å, 1 Li at 1.99 Å
F ×1 at 0.2641 0.5557 0.6876; neighbours 1 V at 1.74 Å, 1 Li at 2.06 Å
F ×1 at 0.9252 0.2217 0.5735; neighbours 2 Li at 1.83–1.92 Å, 1 V at 1.93 Å
F ×1 at 0.3848 0.4349 0.9270; neighbours 1 V at 1.85 Å, 2 Li at 1.96–2.13 Å
F ×1 at 0.2588 0.5501 0.1771; neighbours 1 V at 1.82 Å, 2 Li at 1.96–2.18 Å
F ×1 at 0.9409 0.2305 0.0615; neighbours 2 Li at 1.90–1.93 Å, 1 V at 1.91 Å
F ×1 at 0.4105 0.4142 0.4186; neighbours 1 V at 1.83 Å, 2 Li at 1.91–2.28 Å
F ×1 at 0.5631 0.2496 0.6991; neighbours 1 V at 1.88 Å, 2 Li at 1.90–1.92 Å
F ×1 at 0.1036 0.4184 0.8865; neighbours 1 V at 1.85 Å, 2 Li at 1.97–2.03 Å
F ×1 at 0.7826 0.0806 0.9252; neighbours 2 Li at 1.82–1.97 Å, 1 V at 1.89 Å
F ×1 at 0.5518 0.2319 0.1959; neighbours 1 V at 1.76 Å, 1 Li at 2.02 Å
F ×1 at 0.1180 0.3968 0.3786; neighbours 1 V at 1.80 Å, 1 Li at 1.91 Å
F ×1 at 0.7643 0.0706 0.4450; neighbours 2 Li at 1.83–1.91 Å, 1 V at 1.91 Å
F ×1 at 0.2667 0.2595 0.6536; neighbours 1 V at 1.86 Å, 2 Li at 1.88–2.15 Å
F ×1 at 0.2395 0.2569 0.1596; neighbours 3 Li at 1.83–2.31 Å, 1 V at 1.94 Å
F ×1 at 0.4181 0.1215 0.8894; neighbours 2 Li at 1.87–1.94 Å, 1 V at 1.87 Å
F ×1 at 0.4286 0.1077 0.3955; neighbours 2 Li at 1.87–2.00 Å, 1 V at 1.90 Å
F ×1 at 0.0726 0.0804 0.8377; neighbours 1 V at 1.74 Å, 1 Li at 2.30 Å
F ×1 at 0.0524 0.0879 0.3427; neighbours 1 V at 1.80 Å, 1 Li at 1.83 Å
Volume 100.2 Å³ per formula unit, formation energy -27.55 eV per formula unit